# Polymorphs of NaMg14Ga (calculated, machine-learned potential, ±2 kcal/mol)

1) Amm2, 360.8 Å³ per formula unit, energy above the lowest 0.0 kcal/mol
   Na: 10 Mg at 3.15–3.22 Å, 2 Ga at 3.19 Å
   Mg: 8 to 12 Mg at 3.11–3.25 Å, 0 to 2 Ga at 3.12–3.23 Å, 0 to 2 Na at 3.15–3.22 Å
   Ga: 10 Mg at 3.12–3.23 Å, 2 Na at 3.19 Å
2) P-6m2, 361.5 Å³ per formula unit, energy above the lowest 1.6 kcal/mol
   Na: 12 Mg at 3.18–3.24 Å
   Mg: 10 to 12 Mg at 3.10–3.24 Å, 0 to 2 Na at 3.18–3.24 Å, 0 to 2 Ga at 3.08–3.18 Å
   Ga: 12 Mg at 3.08–3.18 Å

* * *

# Polymorphs of NaMg14GaO16 (±5 kcal/mol)

1) P4/mmm, 297.1 Å³ per formula unit, relative energy 9.3 kcal/mol
   Na: 6 O at 2.11–2.24 Å
   Mg: 6 O at 1.96–2.22 Å
   Ga: 6 O at 1.98–2.11 Å
   O: 4 to 6 Mg at 1.96–2.22 Å, 0 to 2 Na at 2.11–2.24 Å, 0 to 2 Ga at 1.98–2.11 Å
2) Pmmm, 296.9 Å³ per formula unit, relative energy 0.0 kcal/mol
   Na: 6 O at 2.11–2.29 Å
   Mg: 6 O at 1.99–2.16 Å
   Ga: 6 O at 1.90–2.11 Å
   O: 4 to 6 Mg at 1.99–2.16 Å, 0 to 2 Na at 2.11–2.29 Å, 0 to 2 Ga at 1.90–2.11 Å

* * *

# Polymorphs of NaMg14HfO15 (±20 kJ/mol)

1) Pmm2, 308.1 Å³ per formula unit, energy above the lowest 0.0 kJ/mol
   Na: 6 O at 2.14–2.24 Å
   Hf: 5 O at 2.04–2.25 Å
   Mg: 4 to 6 O at 1.99–2.26 Å
   O: 4 to 6 Mg at 1.99–2.26 Å, 0 to 2 Na at 2.14–2.24 Å, 0 to 2 Hf at 2.04–2.25 Å
2) Pmm2, 308.1 Å³ per formula unit, energy above the lowest 90.5 kJ/mol
   Na: 5 O at 2.13–2.26 Å
   Hf: 6 O at 2.13–2.14 Å
   Mg: 4 to 6 O at 2.01–2.22 Å
   O: 4 to 6 Mg at 2.01–2.22 Å, 0 to 2 Hf at 2.13–2.14 Å, 0 to 2 Na at 2.13–2.26 Å
3) Pmm2, 309.0 Å³ per formula unit, energy above the lowest 76.2 kJ/mol
   Na: 5 O at 2.13–2.26 Å
   Hf: 6 O at 2.05–2.21 Å
   Mg: 4 to 6 O at 2.00–2.26 Å
   O: 4 to 6 Mg at 2.00–2.26 Å, 0 to 2 Hf at 2.05–2.21 Å, 0 to 2 Na at 2.13–2.26 Å
4) Pmm2, 307.8 Å³ per formula unit, energy above the lowest 20.8 kJ/mol
   Na: 6 O at 2.14–2.26 Å
   Hf: 5 O at 2.09–2.22 Å
   Mg: 4 to 6 O at 1.98–2.27 Å
   O: 4 to 6 Mg at 1.98–2.27 Å, 0 to 2 Na at 2.14–2.26 Å, 0 to 2 Hf at 2.09–2.22 Å